Relaxed crystal structure (calculated, from a machine-learned potential, ±1.2 kcal/mol per atom)

### W3Re
Space group Cmmm (No. 65), 8 atoms in the conventional cell
Cell: a = 3.140 Å, b = 4.451 Å, c = 8.884 Å
Re ×2 at 0.0000 0.5000 0.0000; neighbours 8 W at 2.70–3.13 Å, 6 Re at 2.72–3.14 Å
W ×4 at 0.0000 0.0000 0.7524; neighbours 4 Re at 2.70–3.13 Å, 10 W at 2.72–3.16 Å
W ×2 at 0.5000 0.0000 0.5000; neighbours 14 W at 2.72–3.16 Å
Volume 62.1 Å³ per formula unit, formation energy 5 kcal/mol